## Crystal structures (calculated, from a machine-learned potential, ±0.7 kcal/mol per atom)

### Li4Co3Mn3Cr2O16
Space group Cm (No. 8), 56 atoms in the conventional cell
Cell: a = 9.716 Å, b = 5.646 Å, c = 9.192 Å, β = 90.27 °
Li ×2 at 0.6660 0.0000 0.1028; neighbours 4 O at 1.89–1.92 Å
Li ×2 at 0.0028 0.0000 0.9999; neighbours 4 O at 1.72–1.88 Å
Li ×2 at 0.0035 0.0000 0.5057; neighbours 4 O at 1.72–1.91 Å
Li ×2 at 0.3329 0.0000 0.6077; neighbours 4 O at 1.87–1.98 Å
Mn ×2 at 0.8289 0.0000 0.7861; neighbours 6 O at 1.86–1.96 Å
Mn ×4 at 0.4149 0.2467 0.2848; neighbours 6 O at 1.88–1.92 Å, 1 Mn at 2.79 Å
Cr ×2 at 0.6632 0.0000 0.5169; neighbours 6 O at 1.98–2.02 Å
Cr ×2 at 0.3274 0.0000 0.0071; neighbours 6 O at 1.81–2.04 Å
Co ×4 at 0.5846 0.2434 0.7879; neighbours 6 O at 1.87–1.96 Å
Co ×2 at 0.1686 0.0000 0.2846; neighbours 6 O at 1.88–1.94 Å
O ×4 at 0.5786 0.2555 0.3971; neighbours 1 Li at 1.86 Å, 1 Mn at 1.89 Å, 1 Co at 1.94 Å, 1 Cr at 1.99 Å
O ×2 at 0.5177 0.0000 0.6663; neighbours 1 Li at 1.87 Å, 2 Co at 1.88 Å, 1 Cr at 1.98 Å
O ×2 at 0.6676 0.0000 0.8943; neighbours 1 Mn at 1.86 Å, 2 Co at 1.87 Å, 1 Li at 1.92 Å
O ×2 at 0.9995 0.0000 0.6932; neighbours 1 Li at 1.72 Å, 1 Mn at 1.87 Å, 2 Co at 1.88 Å
O ×2 at 0.9985 0.0000 0.1869; neighbours 1 Li at 1.72 Å, 1 Co at 1.88 Å, 2 Mn at 1.88 Å
O ×4 at 0.7412 0.2222 0.6637; neighbours 1 Li at 1.88 Å, 1 Mn at 1.89 Å, 1 Co at 1.91 Å, 1 Cr at 1.99 Å
O ×2 at 0.1712 0.0000 0.9000; neighbours 1 Cr at 1.81 Å, 1 Li at 1.88 Å, 2 Co at 1.96 Å
O ×2 at 0.8365 0.0000 0.3962; neighbours 1 Li at 1.91 Å, 2 Mn at 1.92 Å, 1 Cr at 2.02 Å
O ×4 at 0.2586 0.2206 0.1592; neighbours 1 Li at 1.89 Å, 1 Mn at 1.91 Å, 1 Co at 1.91 Å, 1 Cr at 1.99 Å
O ×2 at 0.3345 0.0000 0.3926; neighbours 2 Mn at 1.88 Å, 1 Co at 1.89 Å, 1 Li at 1.98 Å
O ×4 at 0.4169 0.2523 0.9030; neighbours 1 Li at 1.85 Å, 1 Cr at 1.93 Å, 1 Co at 1.95 Å, 1 Mn at 1.96 Å
O ×2 at 0.4796 0.0000 0.1600; neighbours 1 Li at 1.89 Å, 2 Mn at 1.91 Å, 1 Cr at 2.04 Å
Volume 252.1 Å³ per formula unit, formation energy −1239 kcal/mol

### Li4Co3Ni2Cr3O16
Space group Cm (No. 8), 56 atoms in the conventional cell
Cell: a = 9.719 Å, b = 5.649 Å, c = 9.211 Å, β = 92.32 °
Li ×2 at 0.3273 0.0000 0.1049; neighbours 4 O at 1.89 Å
Li ×2 at 0.0144 0.0000 0.0044; neighbours 4 O at 1.71–1.95 Å
Li ×2 at 0.0150 0.0000 0.5033; neighbours 4 O at 1.71–1.92 Å
Li ×2 at 0.6597 0.0000 0.5999; neighbours 4 O at 1.89–1.91 Å
Cr ×4 at 0.4136 0.7509 0.7909; neighbours 6 O at 1.86–1.96 Å
Cr ×2 at 0.8365 0.0000 0.2950; neighbours 6 O at 1.82–1.97 Å
Co ×2 at 0.1712 0.0000 0.7850; neighbours 6 O at 1.87–1.96 Å
Co ×4 at 0.5875 0.7565 0.2850; neighbours 6 O at 1.87–1.95 Å
Ni ×2 at 0.3311 0.0000 0.5149; neighbours 6 O at 1.89–2.04 Å
Ni ×2 at 0.6634 0.0000 0.0195; neighbours 6 O at 1.90–2.08 Å
O ×4 at 0.4198 0.7441 0.3938; neighbours 1 Cr at 1.82 Å, 1 Li at 1.92 Å, 1 Co at 1.95 Å, 1 Ni at 2.04 Å
O ×2 at 0.4746 0.0000 0.6601; neighbours 1 Ni at 1.89 Å, 1 Li at 1.90 Å, 2 Cr at 1.96 Å
O ×2 at 0.3346 0.0000 0.8999; neighbours 1 Co at 1.87 Å, 1 Li at 1.89 Å, 2 Cr at 1.91 Å
O ×2 at 0.9972 0.0000 0.6876; neighbours 1 Li at 1.71 Å, 1 Co at 1.88 Å, 2 Cr at 1.91 Å
O ×2 at 0.0011 0.0000 0.1886; neighbours 1 Li at 1.71 Å, 2 Co at 1.88 Å, 1 Cr at 1.91 Å
O ×4 at 0.2550 0.7786 0.6640; neighbours 1 Co at 1.88 Å, 1 Cr at 1.90 Å, 1 Li at 1.91 Å, 1 Ni at 2.02 Å
O ×2 at 0.8375 0.0000 0.8963; neighbours 2 Cr at 1.89 Å, 1 Li at 1.95 Å, 1 Ni at 2.08 Å
O ×2 at 0.1677 0.0000 0.3949; neighbours 1 Li at 1.82 Å, 1 Ni at 1.90 Å, 2 Co at 1.91 Å
O ×4 at 0.7366 0.7827 0.1604; neighbours 1 Co at 1.89 Å, 1 Ni at 1.90 Å, 1 Li at 1.90 Å, 1 Cr at 1.97 Å
O ×2 at 0.6696 0.0000 0.3951; neighbours 2 Co at 1.87 Å, 1 Li at 1.89 Å, 1 Cr at 1.90 Å
O ×4 at 0.5818 0.7514 0.8938; neighbours 1 Cr at 1.86 Å, 1 Li at 1.88 Å, 1 Co at 1.96 Å, 1 Ni at 1.97 Å
O ×2 at 0.5154 0.0000 0.1672; neighbours 2 Co at 1.87 Å, 1 Li at 1.89 Å, 1 Ni at 2.02 Å
Volume 252.6 Å³ per formula unit, formation energy −1085 kcal/mol


## Crystal structures (±3 kJ/mol per atom)

Li3Co3CrO8
Space group C2/m (No. 12), 30 atoms in the conventional cell
Cell: a = 9.744 Å, b = 5.559 Å, c = 5.675 Å, β = 123.60 °
Li ×2 at 0.5000 0.0000 0.0000; neighbours 6 O at 2.08–2.11 Å
Li ×4 at 0.2500 0.2500 0.0000; neighbours 6 O at 2.06–2.15 Å
Cr ×2 at 0.0000 0.0000 0.5000; neighbours 6 O at 1.90–1.95 Å
Co ×2 at 0.5000 0.0000 0.5000; neighbours 6 O at 1.88–1.90 Å
Co ×4 at 0.2500 0.2500 0.5000; neighbours 6 O at 1.90–1.92 Å
O ×4 at 0.2319 0.5000 0.7103; neighbours 3 Co at 1.88–1.90 Å, 2 Li at 2.08 Å
O ×4 at 0.2592 0.5000 0.2764; neighbours 2 Co at 1.92 Å, 1 Cr at 1.95 Å, 3 Li at 2.06–2.11 Å
O ×8 at 0.4862 0.7504 0.7151; neighbours 2 Co at 1.90–1.92 Å, 1 Cr at 1.90 Å, 2 Li at 2.08–2.15 Å
Volume 128.0 Å³ per formula unit, formation energy -2589 kJ/mol

Li3Co2Cr2O8
Space group C2/m (No. 12), 30 atoms in the conventional cell
Cell: a = 9.821 Å, b = 5.658 Å, c = 5.678 Å, β = 124.55 °
Li ×4 at 0.7500 0.7500 0.0000; neighbours 6 O at 2.09–2.12 Å
Li ×2 at 0.5000 0.0000 0.5000; neighbours 6 O at 2.04–2.08 Å
Cr ×2 at 0.0000 0.0000 0.5000; neighbours 6 O at 1.88–1.93 Å
Cr ×2 at 0.5000 0.5000 0.0000; neighbours 6 O at 1.97 Å
Co ×4 at 0.7500 0.7500 0.5000; neighbours 6 O at 1.92 Å
O ×8 at 0.5114 0.2693 0.2723; neighbours 2 Cr at 1.88–1.98 Å, 1 Co at 1.93 Å, 2 Li at 2.04–2.12 Å
O ×4 at 0.7428 0.5000 0.2629; neighbours 2 Co at 1.93 Å, 1 Cr at 1.97 Å, 3 Li at 2.08 Å
O ×4 at 0.7615 0.0000 0.2821; neighbours 2 Co at 1.92 Å, 1 Cr at 1.93 Å, 2 Li at 2.09 Å
Volume 129.9 Å³ per formula unit, formation energy -2808 kJ/mol

Li2CoCr3O8
Space group R32 (No. 155), 168 atoms in the conventional cell
Cell: a = 11.422 Å, c = 14.050 Å
Li ×18 at 0.3330 0.1678 0.2910; neighbours 4 O at 1.91–1.94 Å
Li ×6 at 0.3333 0.6667 0.0414; neighbours 4 O at 1.92–1.94 Å
Cr ×18 at 0.5848 0.1651 0.1693; neighbours 6 O at 1.90–1.95 Å
Cr ×9 at 0.9121 0.3333 0.8333; neighbours 6 O at 1.87–1.95 Å
Cr ×9 at 0.0000 0.5001 0.0000; neighbours 6 O at 1.96–1.98 Å
Co ×9 at 0.9172 0.5838 0.8333; neighbours 6 O at 1.91 Å
Co ×3 at 0.6667 0.3333 0.3333; neighbours 6 O at 1.91 Å
O ×18 at 0.6510 0.0758 0.0900; neighbours 2 Cr at 1.90–1.96 Å, 1 Co at 1.91 Å, 1 Li at 1.91 Å
O ×18 at 0.8347 0.6653 0.9059; neighbours 1 Co at 1.92 Å, 2 Cr at 1.92–1.95 Å, 1 Li at 1.92 Å
O ×18 at 0.6518 0.5766 0.0916; neighbours 3 Cr at 1.93–1.98 Å, 1 Li at 1.94 Å
O ×18 at 0.5165 0.2578 0.2474; neighbours 2 Cr at 1.91–1.94 Å, 1 Co at 1.91 Å, 1 Li at 1.92 Å
O ×6 at 0.6667 0.3333 0.0966; neighbours 1 Li at 1.94 Å, 3 Cr at 1.95 Å
O ×18 at 0.8483 0.4239 0.9098; neighbours 2 Cr at 1.87–1.96 Å, 1 Co at 1.92 Å, 1 Li at 1.92 Å
Volume 132.3 Å³ per formula unit, formation energy -2772 kJ/mol
Same arrangement of atoms: Li2MnCr3O8

Li2Co3CrO8
Space group P4_1 (No. 76), 56 atoms in the conventional cell
Cell: a = 7.914 Å, c = 8.077 Å
Li ×4 at 0.0052 0.7546 0.8752; neighbours 4 O at 1.89–1.91 Å
Li ×4 at 0.7492 0.4948 0.1331; neighbours 4 O at 1.89–1.90 Å
Cr ×4 at 0.1332 0.6190 0.2507; neighbours 6 O at 1.86–1.94 Å
Co ×4 at 0.8768 0.6240 0.4978; neighbours 6 O at 1.89 Å
Co ×4 at 0.6294 0.6204 0.7495; neighbours 6 O at 1.88–1.92 Å
Co ×4 at 0.8744 0.1252 0.9992; neighbours 6 O at 1.88–1.90 Å
O ×4 at 0.8891 0.6365 0.2644; neighbours 2 Co at 1.89 Å, 1 Li at 1.90 Å, 1 Cr at 1.94 Å
O ×4 at 0.1163 0.6367 0.4884; neighbours 2 Co at 1.89 Å, 1 Li at 1.89 Å, 1 Cr at 1.93 Å
O ×4 at 0.3928 0.6394 0.7666; neighbours 3 Co at 1.88 Å, 1 Li at 1.89 Å
O ×4 at 0.8713 0.6159 0.7329; neighbours 1 Cr at 1.86 Å, 2 Co at 1.90–1.92 Å, 1 Li at 1.91 Å
O ×4 at 0.6221 0.6320 0.9850; neighbours 1 Cr at 1.86 Å, 1 Li at 1.90 Å, 2 Co at 1.91–1.92 Å
O ×4 at 0.1413 0.6143 0.0109; neighbours 2 Co at 1.89 Å, 1 Li at 1.90 Å, 1 Cr at 1.94 Å
O ×4 at 0.1107 0.1384 0.9820; neighbours 3 Co at 1.88 Å, 1 Li at 1.89 Å
O ×4 at 0.8870 0.1377 0.7643; neighbours 2 Co at 1.89 Å, 1 Li at 1.91 Å, 1 Cr at 1.94 Å
Volume 126.5 Å³ per formula unit, formation energy -2259 kJ/mol